Relaxed crystal structure (computed, machine-learned potential, ±0.05 eV/atom)

Li2HgIn
Space group Fm-3m (No. 225), 16 atoms in the conventional cell
Cell: a = 6.538 Å
Li ×8 at 0.2500 0.2500 0.2500; neighbours 4 Hg at 2.83 Å, 4 In at 2.83 Å
In ×4 at 0.0000 0.0000 0.0000; neighbours 8 Li at 2.83 Å, 6 Hg at 3.27 Å
Hg ×4 at 0.5000 0.0000 0.0000; neighbours 8 Li at 2.83 Å, 6 In at 3.27 Å
Volume 69.9 Å³ per formula unit, formation energy -0.361 eV/atom